Crystal structures (calculated, ±0.07 eV per atom)

KPdNdO3
Space group C2/m (No. 12), 24 atoms in the conventional cell
Cell: a = 13.139 Å, b = 3.934 Å, c = 7.311 Å, β = 104.92 °
K ×4 at 0.6429 0.0000 0.0642; neighbours 7 O at 2.64–2.92 Å
Nd ×4 at 0.8500 0.5000 0.4203; neighbours 7 O at 2.31–2.56 Å
Pd ×4 at 0.9933 0.0000 0.7241; neighbours 4 O at 1.98–2.06 Å
O ×4 at 0.8477 0.0000 0.2212; neighbours 1 Pd at 2.02 Å, 2 Nd at 2.44 Å, 3 K at 2.64–2.89 Å
O ×4 at 0.9939 0.5000 0.6953; neighbours 2 Pd at 1.98 Å, 2 Nd at 2.38–2.41 Å, 2 K at 2.82–2.90 Å
O ×4 at 0.6686 0.5000 0.3674; neighbours 1 Pd at 2.06 Å, 3 Nd at 2.31–2.56 Å, 2 K at 2.92 Å
Volume 91.3 Å³ per formula unit, formation energy -13.27 eV per formula unit

Rb2Si2O5
Space group P-1 (No. 2), 36 atoms in the conventional cell
Cell: a = 6.477 Å, b = 6.493 Å, c = 14.750 Å, α = 89.88 °, β = 89.82 °, γ = 80.69 °
Rb ×2 at 0.0346 0.2745 0.4149; neighbours 9 O at 2.76–3.61 Å
Rb ×2 at 0.7154 0.9476 0.0859; neighbours 11 O at 2.72–3.72 Å
Rb ×2 at 0.2675 0.5279 0.0914; neighbours 8 O at 2.75–3.37 Å
Rb ×2 at 0.4552 0.7125 0.4124; neighbours 6 O at 2.71–3.04 Å
Si ×2 at 0.7896 0.4226 0.1922; neighbours 4 O at 1.57–1.65 Å
Si ×2 at 0.8221 0.9596 0.8050; neighbours 4 O at 1.57–1.65 Å
Si ×2 at 0.0816 0.2170 0.6903; neighbours 4 O at 1.56–1.65 Å
Si ×2 at 0.4628 0.8301 0.6891; neighbours 4 O at 1.56–1.65 Å
O ×2 at 0.9951 0.7464 0.7935; neighbours 2 Si at 1.64 Å, 3 Rb at 3.08–3.45 Å
O ×2 at 0.5178 0.7077 0.5987; neighbours 1 Si at 1.56 Å, 4 Rb at 2.71–3.57 Å
O ×2 at 0.2408 0.4890 0.9066; neighbours 1 Si at 1.57 Å, 5 Rb at 2.75–3.72 Å
O ×2 at 0.7252 0.9916 0.9024; neighbours 1 Si at 1.57 Å, 5 Rb at 2.72–3.71 Å
O ×2 at 0.9636 0.2803 0.5995; neighbours 1 Si at 1.56 Å, 4 Rb at 2.71–3.61 Å
O ×2 at 0.0612 0.8422 0.2238; neighbours 2 Si at 1.65 Å, 2 Rb at 2.98–3.02 Å
O ×2 at 0.7982 0.5975 0.2714; neighbours 2 Si at 1.64 Å, 3 Rb at 3.04–3.54 Å
O ×2 at 0.3443 0.0531 0.2772; neighbours 2 Si at 1.64 Å, 3 Rb at 2.98–3.69 Å
O ×2 at 0.5925 0.3059 0.2223; neighbours 2 Si at 1.65 Å, 2 Rb at 3.05–3.08 Å
O ×2 at 0.7371 0.9852 0.3240; neighbours 2 Si at 1.63 Å, 3 Rb at 3.03–3.52 Å
Volume 153.0 Å³ per formula unit, formation energy -25.74 eV per formula unit

Rb2LiBiI6
Space group Fm-3m (No. 225), 40 atoms in the conventional cell
Cell: a = 11.811 Å
Rb ×8 at 0.2500 0.7500 0.7500; neighbours 12 I at 4.18 Å
Li ×4 at 0.0000 0.5000 0.5000; neighbours 6 I at 2.88 Å
Bi ×4 at 0.0000 0.5000 0.0000; neighbours 6 I at 3.02 Å
I ×24 at 0.7559 0.0000 0.0000; neighbours 1 Li at 2.88 Å, 1 Bi at 3.02 Å, 4 Rb at 4.18 Å
Volume 411.9 Å³ per formula unit, formation energy -10.88 eV per formula unit
Same arrangement of atoms: Eu2NbWO6, Rb2LiCeI6, Ba2LuNbO6, K2HgYBr6

UMnFe
Space group Imma (No. 74), 12 atoms in the conventional cell
Cell: a = 5.027 Å, b = 5.170 Å, c = 6.915 Å
U ×4 at 0.5000 0.2500 0.1335; neighbours 6 Fe at 2.85–2.97 Å, 6 Mn at 2.93–2.99 Å, 4 U at 2.99–3.18 Å
Mn ×4 at 0.2500 0.7500 0.2500; neighbours 4 Fe at 2.50 Å, 2 Mn at 2.51 Å, 6 U at 2.93–2.99 Å
Fe ×4 at 0.5000 0.5000 0.5000; neighbours 4 Mn at 2.50 Å, 2 Fe at 2.59 Å, 6 U at 2.85–2.97 Å
Volume 44.9 Å³ per formula unit, formation energy -0.16 eV per formula unit

KAs4BrO6
Space group P6/mmm (No. 191), 12 atoms in the conventional cell
Cell: a = 5.235 Å, c = 8.839 Å
K ×1 at 0.0000 0.0000 0.5000; neighbours 12 O at 3.07 Å
As ×4 at 0.6667 0.3333 0.7916; neighbours 3 O at 1.79 Å
Br ×1 at 0.0000 0.0000 0.0000
O ×6 at 0.5000 0.0000 0.3178; neighbours 2 As at 1.79 Å, 2 K at 3.07 Å
Volume 209.8 Å³ per formula unit, formation energy -18.00 eV per formula unit
Same arrangement of atoms: KAs4ClO6, KAs4IO6

Xe3Re4O10F14
Space group P-1 (No. 2), 31 atoms in the conventional cell
Cell: a = 7.711 Å, b = 8.129 Å, c = 9.974 Å, α = 71.89 °, β = 69.71 °, γ = 61.72 °
Re ×2 at 0.2422 0.3176 0.2896; neighbours 2 O at 1.68 Å, 4 F at 1.85–2.04 Å
Re ×2 at 0.9884 0.9940 0.2435; neighbours 2 O at 1.67–1.69 Å, 4 F at 1.86–2.19 Å
Xe ×1 at 0.5000 0.5000 0.5000; neighbours 2 O at 2.15 Å
Xe ×2 at 0.3235 0.3352 0.8645; neighbours 1 O at 1.97 Å, 1 F at 2.38 Å
O ×2 at 0.3442 0.4772 0.2405; neighbours 1 Re at 1.69 Å
O ×2 at 0.8995 0.8855 0.1830; neighbours 1 Re at 1.67 Å
O ×2 at 0.0869 0.8254 0.3796; neighbours 1 Re at 1.69 Å
O ×2 at 0.4757 0.2674 0.6711; neighbours 2 Xe at 1.97–2.15 Å
O ×2 at 0.2924 0.2081 0.4539; neighbours 1 Re at 1.68 Å
F ×2 at 0.1564 0.4108 0.1011; neighbours 1 Re at 2.01 Å, 1 Xe at 2.38 Å
F ×2 at 0.0977 0.1529 0.3102; neighbours 2 Re at 2.04–2.19 Å
F ×2 at 0.9759 0.4838 0.3562; neighbours 1 Re at 1.86 Å
F ×2 at 0.4571 0.1354 0.1864; neighbours 1 Re at 1.85 Å
F ×2 at 0.2376 0.9438 0.1087; neighbours 1 Re at 1.86 Å
F ×2 at 0.9127 0.2299 0.1121; neighbours 1 Re at 1.91 Å
F ×2 at 0.7479 0.1297 0.3658; neighbours 1 Re at 1.86 Å
Volume 508.2 Å³ per formula unit, formation energy -45.50 eV per formula unit